GV4O9 (P4/n), G = Mg, Ca and Sr (calculated, ±0.7 kcal/mol per atom)

compound  a (Å)  c (Å)  formation energy (kcal/mol)
MgV4O9    8.165  4.798  -830
CaV4O9    8.299  4.967  -875
SrV4O9    8.356  5.203  -874

---

QYZn2 (Fm-3m), Q = La, Ce, Pr, Nd, Pm, Dy, Ho, Er, Tm and Yb (±1.2 kcal/mol per atom)

compound,a (Å),Q–Zn distance (Å),formation energy from the elements (kcal/mol)
LaYZn2,7.323,3.17,−29
CeYZn2,7.234,3.13,−30
PrYZn2,7.232,3.13,−31
NdYZn2,7.209,3.12,−32
PmYZn2,7.184,3.11,−32
DyYZn2,7.099,3.07,−33
HoYZn2,7.086,3.07,−34
ErYZn2,7.073,3.06,−34
TmYZn2,7.062,3.06,−33
YbYZn2,7.146,3.09,−27

---

YbZCd2 (Fm-3m), Z = Nd, Sm, Eu, Dy and Ho (±5 kJ/mol per atom)

compound: YbNdCd2, YbSmCd2, YbEuCd2, YbDyCd2, YbHoCd2
a (Å): 7.569, 7.536, 7.713, 7.450, 7.431
volume per formula unit (Å³): 108.4, 107.0, 114.7, 103.4, 102.6
Z–Cd distance (Å): 3.28, 3.26, 3.34, 3.23, 3.22
energy of formation (kJ/mol): -138, -137, -129, -132, -133

---

YbAHg2 (Fm-3m), A = Nd, Pm, Sm, Eu, Dy, Ho and Er (±1.2 kcal/mol per atom)

YbNdHg2: a 7.474 Å; volume per formula unit 104.4 Å³; A–Hg distance 3.24 Å; formation energy from the elements -61 kcal/mol. YbPmHg2: a 7.445 Å; volume per formula unit 103.2 Å³; A–Hg distance 3.22 Å; formation energy from the elements -60 kcal/mol. YbSmHg2: a 7.437 Å; volume per formula unit 102.8 Å³; A–Hg distance 3.22 Å; formation energy from the elements -61 kcal/mol. YbEuHg2: a 7.583 Å; volume per formula unit 109.0 Å³; A–Hg distance 3.28 Å; formation energy from the elements -59 kcal/mol. YbDyHg2: a 7.350 Å; volume per formula unit 99.3 Å³; A–Hg distance 3.18 Å; formation energy from the elements -60 kcal/mol. YbHoHg2: a 7.332 Å; volume per formula unit 98.5 Å³; A–Hg distance 3.17 Å; formation energy from the elements -60 kcal/mol. YbErHg2: a 7.319 Å; volume per formula unit 98.0 Å³; A–Hg distance 3.17 Å; formation energy from the elements -59 kcal/mol.